## Relaxed crystal structures (computed, ±0.07 eV per atom)

### CaMg14Bi
Space group P-6m2 (No. 187), 16 atoms in the conventional cell
Cell: a = 6.524 Å, c = 10.478 Å
Ca ×1; neighbours 12 Mg at 3.26–3.30 Å
Mg ×3; neighbours 10 Mg at 3.18–3.35 Å, 2 Ca at 3.26 Å
Mg ×3; neighbours 10 Mg at 3.18–3.34 Å, 2 Bi at 3.26 Å
Mg ×6; neighbours 10 Mg at 3.18–3.34 Å, 1 Bi at 3.21 Å, 1 Ca at 3.30 Å
Mg ×2; neighbours 12 Mg at 3.21–3.26 Å
Bi ×1; neighbours 12 Mg at 3.21–3.26 Å
Volume 386.3 Å³ per formula unit, formation energy -0.24 eV per formula unit

### ThC2
Space group Pnnm (No. 58), 6 atoms in the conventional cell
Cell: a = 4.065 Å, b = 4.658 Å, c = 5.155 Å
Th ×2; neighbours 10 C at 2.44–3.36 Å, 12 Th at 4.02–4.66 Å
C ×4; neighbours 1 C at 1.32 Å, 5 Th at 2.44–3.36 Å
Volume 48.8 Å³ per formula unit, formation energy -0.65 eV per formula unit

### MgEr2Cr2O8
Space group C2 (No. 5), 26 atoms in the conventional cell
Cell: a = 9.419 Å, b = 7.091 Å, c = 6.299 Å, β = 129.12 °
Er ×4; neighbours 8 O at 2.22–2.76 Å
Mg ×2; neighbours 6 O at 1.95–2.30 Å
Cr ×4; neighbours 4 O at 1.73–1.83 Å
O ×4; neighbours 1 Cr at 1.81 Å, 2 Er at 2.28–2.43 Å, 1 Mg at 2.30 Å
O ×4; neighbours 1 Cr at 1.83 Å, 1 Mg at 1.95 Å, 2 Er at 2.35–2.39 Å
O ×4; neighbours 1 Cr at 1.73 Å, 2 Er at 2.22–2.33 Å
O ×4; neighbours 1 Cr at 1.73 Å, 1 Mg at 2.05 Å, 2 Er at 2.35–2.76 Å
Volume 163.2 Å³ per formula unit, formation energy -36.78 eV per formula unit